Relaxed crystal structures (calculated, ±0.03 eV/atom)

MgZnV4O10
Space group Amm2 (No. 38), 32 atoms in the conventional cell
Cell: a = 11.574 Å, b = 3.448 Å, c = 10.128 Å
Mg ×2 at 0.0000 0.5000 0.0092; neighbours 5 O at 1.93–2.22 Å
V ×4 at 0.3498 0.0000 0.2109; neighbours 5 O at 1.63–2.00 Å
V ×4 at 0.1482 0.5000 0.2867; neighbours 5 O at 1.68–2.00 Å
Zn ×2 at 0.5000 0.5000 0.4079; neighbours 4 O at 2.00 Å
O ×2 at 0.0000 0.5000 0.2000; neighbours 2 V at 1.93 Å, 1 Mg at 1.93 Å
O ×2 at 0.5000 0.0000 0.3086; neighbours 2 Zn at 2.00 Å, 2 V at 2.00 Å
O ×4 at 0.8188 0.0000 0.2211; neighbours 3 V at 1.89–1.95 Å
O ×4 at 0.6789 0.5000 0.2833; neighbours 3 V at 1.90–2.00 Å
O ×4 at 0.3828 0.0000 0.0544; neighbours 1 V at 1.63 Å, 1 Zn at 2.01 Å
O ×4 at 0.1073 0.5000 0.4456; neighbours 1 V at 1.68 Å, 2 Mg at 2.22 Å
Volume 202.1 Å³ per formula unit, formation energy -2.407 eV/atom

---

MgZn6V12O24
Space group P1 (No. 1), 43 atoms in the conventional cell
Cell: a = 5.914 Å, b = 5.925 Å, c = 14.788 Å, α = 84.10 °, β = 89.98 °, γ = 60.11 °
Mg ×1 at 0.7550 0.4926 0.9974; neighbours 6 O at 2.04–2.12 Å
V ×1 at 0.7779 0.4481 0.1755; neighbours 6 O at 1.97–2.18 Å
V ×1 at 0.2873 0.4466 0.1744; neighbours 6 O at 1.98–2.21 Å
V ×1 at 0.5067 0.9975 0.5007; neighbours 6 O at 2.00–2.02 Å
V ×1 at 0.2878 0.9386 0.1671; neighbours 6 O at 2.03–2.12 Å, 1 V at 2.70 Å
V ×1 at 0.1468 0.2209 0.3341; neighbours 6 O at 2.01–2.03 Å
V ×1 at 0.0084 0.9979 0.5006; neighbours 6 O at 2.00–2.02 Å
V ×1 at 0.2355 0.5460 0.8249; neighbours 6 O at 1.97–2.11 Å, 1 Zn at 2.53 Å
V ×1 at 0.0077 0.4967 0.5010; neighbours 6 O at 2.01–2.02 Å
V ×1 at 0.7318 0.0510 0.8390; neighbours 6 O at 1.99–2.10 Å
V ×1 at 0.8681 0.7775 0.6657; neighbours 6 O at 2.00–2.04 Å
V ×1 at 0.7293 0.5452 0.8238; neighbours 6 O at 1.94–2.08 Å
V ×1 at 0.2571 0.9955 0.9833; neighbours 6 O at 2.08–2.31 Å, 1 V at 2.70 Å
Zn ×1 at 0.7640 0.9825 0.0557; neighbours 3 O at 1.90 Å
Zn ×1 at 0.4867 0.5403 0.3793; neighbours 4 O at 1.95 Å
Zn ×1 at 0.2645 0.4911 0.9973; neighbours 6 O at 2.07–2.16 Å, 1 V at 2.53 Å
Zn ×1 at 0.2133 0.0874 0.7086; neighbours 4 O at 1.96–1.98 Å
Zn ×1 at 0.8044 0.9059 0.2958; neighbours 4 O at 1.95–1.97 Å
Zn ×1 at 0.5293 0.4540 0.6221; neighbours 4 O at 1.95–1.97 Å
O ×1 at 0.5936 0.7839 0.0798; neighbours 1 Zn at 1.90 Å, 1 Mg at 2.04 Å, 3 V at 2.09–2.17 Å
O ×1 at 0.4630 0.5865 0.2456; neighbours 1 Zn at 1.96 Å, 3 V at 1.97–2.03 Å
O ×1 at 0.5948 0.3289 0.0886; neighbours 2 Zn at 1.90–2.10 Å, 2 V at 2.07 Å, 1 Mg at 2.07 Å
O ×1 at 0.1327 0.7863 0.0809; neighbours 2 Zn at 1.91–2.07 Å, 3 V at 2.08–2.17 Å
O ×1 at 0.4384 0.0986 0.2474; neighbours 1 Zn at 1.97 Å, 3 V at 1.98–2.04 Å
O ×1 at 0.3151 0.3421 0.4218; neighbours 1 Zn at 1.96 Å, 3 V at 2.00–2.02 Å
O ×1 at 0.9763 0.5625 0.2493; neighbours 1 Zn at 1.97 Å, 3 V at 1.99–2.03 Å
O ×1 at 0.0987 0.3053 0.0848; neighbours 4 V at 2.12–2.31 Å, 1 Mg at 2.12 Å, 1 Zn at 2.15 Å
O ×1 at 0.3116 0.8871 0.4209; neighbours 1 Zn at 1.95 Å, 3 V at 2.01 Å
O ×1 at 0.1866 0.1373 0.5739; neighbours 1 Zn at 1.98 Å, 3 V at 2.00–2.02 Å
O ×1 at 0.9775 0.0990 0.2479; neighbours 1 Zn at 1.96 Å, 3 V at 1.98–2.05 Å
O ×1 at 0.8565 0.3453 0.4211; neighbours 1 Zn at 1.96 Å, 3 V at 2.01–2.02 Å
O ×1 at 0.1594 0.6503 0.5802; neighbours 1 Zn at 1.96 Å, 3 V at 2.01 Å
O ×1 at 0.0350 0.8982 0.7561; neighbours 1 Zn at 1.97 Å, 3 V at 1.97–2.04 Å
O ×1 at 0.7031 0.1088 0.5799; neighbours 1 Zn at 1.95 Å, 3 V at 2.00–2.02 Å
O ×1 at 0.8294 0.8566 0.4287; neighbours 1 Zn at 1.95 Å, 3 V at 2.00–2.02 Å
O ×1 at 0.9153 0.6704 0.9085; neighbours 3 V at 2.08–2.11 Å, 1 Mg at 2.11 Å, 1 Zn at 2.16 Å
O ×1 at 0.0386 0.4388 0.7473; neighbours 1 Zn at 1.96 Å, 3 V at 1.99 Å
O ×1 at 0.6984 0.6532 0.5787; neighbours 1 Zn at 1.96 Å, 3 V at 2.00–2.03 Å
O ×1 at 0.5831 0.8989 0.7536; neighbours 1 Zn at 1.97 Å, 3 V at 1.99–2.05 Å
O ×1 at 0.8917 0.2026 0.9133; neighbours 3 V at 1.99–2.08 Å, 1 Mg at 2.05 Å
O ×1 at 0.5551 0.4050 0.7561; neighbours 3 V at 1.94–2.07 Å, 1 Zn at 1.97 Å
O ×1 at 0.4232 0.6706 0.9102; neighbours 1 Mg at 2.07 Å, 3 V at 2.08–2.09 Å, 1 Zn at 2.09 Å
O ×1 at 0.4145 0.2008 0.9110; neighbours 3 V at 1.99–2.09 Å, 1 Zn at 2.07 Å
Volume 446.1 Å³ per formula unit, formation energy -2.332 eV/atom